# CaAsO5 polymorphs (computed, ±1.1 kcal/mol)

a) Pbcn, 100.6 Å³ per formula unit, energy above the lowest 3.8 kcal/mol; a = 6.458 Å, b = 8.725 Å, c = 14.289 Å
   Ca (0.854, 0.689, 0.466): 7 O at 2.30–2.72 Å
   As (0.358, 0.543, 0.388): 4 O at 1.65–1.79 Å
   O (0.224, 0.571, 0.280): 1 O at 1.54 Å, 1 As at 1.79 Å
   O (0.531, 0.682, 0.396): 1 As at 1.65 Å, 2 Ca at 2.31–2.54 Å
   O (0.429, 0.362, 0.396): 1 As at 1.65 Å, 2 Ca at 2.30–2.72 Å
   O (0.183, 0.571, 0.474): 1 As at 1.69 Å, 3 Ca at 2.36–2.51 Å
   O (0.051, 0.451, 0.289): 2 O at 1.29–1.54 Å
b) Pbcn, 90.1 Å³ per formula unit, energy above the lowest 0.0 kcal/mol; a = 6.620 Å, b = 8.510 Å, c = 12.790 Å
   Ca (0.852, 0.190, 0.443): 9 O at 2.28–3.11 Å
   As (0.348, 0.051, 0.380): 4 O at 1.64–1.83 Å
   O (0.209, 0.097, 0.260): 1 O at 1.44 Å, 1 As at 1.83 Å, 1 Ca at 2.74 Å
   O (0.506, 0.200, 0.396): 1 As at 1.65 Å, 2 Ca at 2.37–2.49 Å
   O (0.439, 0.872, 0.370): 1 As at 1.64 Å, 2 Ca at 2.28–3.11 Å
   O (0.178, 0.065, 0.476): 1 As at 1.67 Å, 3 Ca at 2.41–2.60 Å
   O (0.905, 0.963, 0.276): 2 O at 1.42–1.44 Å, 1 Ca at 2.89 Å

---

# CaAuSn polymorphs (±7 meV/atom)

A) Imm2, 69.7 Å³ per formula unit, relative energy 5 meV/atom; a = 4.695 Å, b = 7.292 Å, c = 8.143 Å
   Ca: 6 Sn at 3.22–3.36 Å, 6 Au at 3.19–3.42 Å, 4 Ca at 3.68–4.27 Å
   Sn: 3 Au at 2.73 Å, 1 Sn at 3.01 Å, 6 Ca at 3.22–3.36 Å
   Au: 3 Sn at 2.73 Å, 6 Ca at 3.19–3.42 Å, 1 Au at 3.30 Å

B) Pnma, 69.7 Å³ per formula unit, relative energy 0 meV/atom; a = 36.804 Å, b = 4.679 Å, c = 8.089 Å
   Ca: 6 Au at 3.13–3.46 Å, 6 Sn at 3.22–3.39 Å, 4 Ca at 3.70–4.19 Å
   Sn: 3 to 4 Au at 2.71–3.00 Å, 0 to 1 Sn at 2.96 Å, 6 Ca at 3.22–3.39 Å
   Au: 3 to 4 Sn at 2.71–3.00 Å, 6 Ca at 3.13–3.46 Å, 0 to 1 Au at 3.27 Å

---

# CaB2C2 polymorphs (±3 kJ/mol)

1) P4_2/mmc, 53.4 Å³ per formula unit, relative energy 95.0 kJ/mol
   Ca: 8 C at 2.75 Å, 8 B at 2.78 Å, 6 Ca at 3.73–3.78 Å
   B: 2 C at 1.60 Å, 1 B at 1.64 Å, 4 Ca at 2.78 Å
   C: 1 C at 1.40 Å, 2 B at 1.60 Å, 4 Ca at 2.75 Å
2) I4/mcm, 52.4 Å³ per formula unit, relative energy 0.0 kJ/mol
   Ca: 8 C at 2.72 Å, 8 B at 2.76 Å, 6 Ca at 3.67–3.78 Å
   B: 3 C at 1.52–1.60 Å, 4 Ca at 2.76 Å
   C: 3 B at 1.52–1.60 Å, 4 Ca at 2.72 Å